Relaxed crystal structure (computed, machine-learned potential, ±5 kJ/mol per atom)

### Li2CuZn
Space group I4/mmm (No. 139), 8 atoms in the conventional cell
Cell: a = 3.728 Å, c = 7.988 Å
Li ×4 at 0.5000 0.0000 0.2500
Zn ×2 at 0.5000 0.5000 0.0000
Cu ×2 at 0.5000 0.5000 0.5000
Volume 55.5 Å³ per formula unit, formation energy −18 kJ/mol
Same arrangement of atoms: NaIn2Bi, Co2NiGa